# Crystal structures (calculated, machine-learned potential, ±0.05 eV/atom)

Nb6Co7
Space group R-3m (No. 166), 39 atoms in the conventional cell
Cell: a = 4.864 Å, c = 25.998 Å
Nb ×6 at 0.0000 0.0000 0.1660
Nb ×6 at 0.3333 0.6667 0.0117
Nb ×6 at 0.3333 0.6667 0.1165
Co ×3 at 0.0000 0.0000 0.0000
Co ×18 at 0.8325 0.6650 0.2577
Volume 177.6 Å³ per formula unit, formation energy -0.195 eV/atom

Li3Mn4O8
Space group C2/m (No. 12), 30 atoms in the conventional cell
Cell: a = 10.087 Å, b = 5.657 Å, c = 6.071 Å, β = 123.10 °
Li ×4 at 0.3699 0.5000 0.0761
Li ×2 at 0.5000 0.5000 0.5000
Mn ×2 at 0.5000 0.0000 0.0000
Mn ×4 at 0.2500 0.2500 0.5000
Mn ×2 at 0.5000 0.0000 0.5000
O ×8 at 0.5227 0.7604 0.2956
O ×4 at 0.7548 0.0000 0.2890
O ×4 at 0.2516 0.5000 0.7088
Volume 145.1 Å³ per formula unit, formation energy -2.101 eV/atom

Lu6V4Al43
Space group P6_3/mcm (No. 193), 106 atoms in the conventional cell
Cell: a = 10.867 Å, c = 17.475 Å
Lu ×12 at 0.0000 0.4695 0.0960
Al ×12 at 0.5962 0.4507 0.2500
Al ×12 at 0.0000 0.8436 0.6153
Al ×12 at 0.4940 0.2470 0.0000
Al ×6 at 0.0000 0.8532 0.2500
Al ×8 at 0.6667 0.3333 0.1258
Al ×12 at 0.0000 0.7464 0.0295
Al ×24 at 0.3934 0.2344 0.1634
V ×2 at 0.0000 0.0000 0.0000
V ×6 at 0.0000 0.2692 0.2500
Volume 893.6 Å³ per formula unit, formation energy -0.308 eV/atom

Na7Y2Sn2Si3P3O24
Space group P1 (No. 1), 123 atoms in the conventional cell
Cell: a = 9.011 Å, b = 9.026 Å, c = 21.917 Å, α = 90.18 °, β = 90.08 °, γ = 119.86 °
Na: neighbours 6 to 9 O at 2.28–3.04 Å
Y: neighbours 6 to 7 O at 2.10–2.67 Å
Si: neighbours 4 O at 1.59–1.66 Å
Sn: neighbours 6 O at 1.96–2.27 Å
P: neighbours 4 O at 1.51–1.57 Å
O: neighbours 0 to 1 P at 1.51–1.57 Å, 0 to 1 Sn at 1.96–2.27 Å, 1 to 4 Na at 2.28–3.04 Å, 0 to 1 Si at 1.59–1.66 Å, 0 to 2 Y at 2.10–2.67 Å
Volume 515.3 Å³ per formula unit, formation energy -2.766 eV/atom